Relaxed crystal structures (calculated, ±0.03 eV per atom)

### Sr2RuO4
Space group I4/mmm (No. 139), 14 atoms in the conventional cell
Cell: a = 3.856 Å, c = 12.665 Å
Sr ×4 at 0.5000 0.5000 0.8535
Ru ×2 at 0.5000 0.5000 0.5000
O ×4 at 0.0000 0.0000 0.8379
O ×4 at 0.0000 0.5000 0.0000
Volume 94.1 Å³ per formula unit, formation energy -16.39 eV per formula unit
Same arrangement of atoms: CoEu2O4, Sr2ZrO4, Mg2SiO4, Ca2TiO4

### Cs3TlO3
Space group P2_1/c (No. 14), 28 atoms in the conventional cell
Cell: a = 8.184 Å, b = 7.285 Å, c = 11.789 Å, β = 94.63 °
Cs ×4 at 0.1464 0.8232 0.5701
Cs ×4 at 0.5461 0.1246 0.6555
Cs ×4 at 0.1279 0.3161 0.6935
Tl ×4 at 0.6617 0.5878 0.5691
O ×4 at 0.7543 0.8531 0.5398
O ×4 at 0.3977 0.5460 0.5982
O ×4 at 0.7968 0.4342 0.6965
Volume 175.1 Å³ per formula unit, formation energy -9.13 eV per formula unit

### Na4CaZr3Si3S3O24
Space group P1 (No. 1), 114 atoms in the conventional cell
Cell: a = 8.978 Å, b = 8.996 Å, c = 22.999 Å, α = 89.84 °, β = 89.11 °, γ = 60.35 °
Na: neighbours 4 to 8 O at 2.24–3.04 Å
Ca: neighbours 6 O at 2.20–2.53 Å
Zr: neighbours 6 O at 1.89–2.39 Å
Si: neighbours 4 O at 1.56–1.68 Å
S: neighbours 4 O at 1.43–1.50 Å
O: neighbours 0 to 1 Si at 1.56–1.68 Å, 0 to 1 Ca at 2.20–2.53 Å, 0 to 3 Na at 2.24–3.04 Å, 0 to 1 S at 1.43–1.50 Å, 0 to 1 Zr at 1.89–2.39 Å
Volume 538.0 Å³ per formula unit, formation energy -102.27 eV per formula unit